La2SiI2O4 polymorphs (computed, from a machine-learned potential, ±6 kJ/mol)

A) P2_1/c, 199.0 Å³ per formula unit, relative energy 0.0 kJ/mol; a = 8.398 Å, b = 8.562 Å, c = 22.167 Å, β = 92.7 °
   La: 5 to 7 O at 2.39–2.85 Å, 3 I at 3.28–4.19 Å
   Si: 4 O at 1.61–1.64 Å
   I: 3 La at 3.28–4.19 Å
   O: 1 Si at 1.61–1.64 Å, 3 La at 2.39–2.85 Å

B) P-1, 199.0 Å³ per formula unit, relative energy 0.0 kJ/mol; a = 8.421 Å, b = 8.543 Å, c = 11.830 Å, α = 99.5 °, β = 108.2 °, γ = 90.1 °
   La: 5 to 7 O at 2.39–2.90 Å, 3 to 4 I at 3.28–4.32 Å
   Si: 4 O at 1.61–1.64 Å
   I: 3 to 4 La at 3.28–4.32 Å
   O: 1 Si at 1.61–1.64 Å, 3 La at 2.39–2.90 Å

La2SiS5 polymorphs (±7 meV/atom)

A) P2_1/c, 221.4 Å³ per formula unit, relative energy 251 meV/atom
   La: 6 S at 2.71–3.09 Å
   La: 7 S at 2.76–3.11 Å
   Si: 3 S at 2.02 Å
   S: 4 La at 2.82–2.88 Å
   S: 1 Si at 2.04 Å, 2 La at 2.97–3.01 Å
   S: 1 Si at 2.03 Å, 2 La at 3.05 Å
   S: 3 La at 2.71–2.79 Å
   S: 1 Si at 2.02 Å, 2 La at 3.09–3.11 Å
B) P2_1/c, 183.5 Å³ per formula unit, relative energy 0 meV/atom
   La: 8 S at 2.83–3.10 Å
   La: 9 S at 2.88–3.35 Å
   Si: 4 S at 2.10–2.15 Å
   S: 1 Si at 2.10 Å, 3 La at 3.10–3.35 Å
   S: 4 La at 2.83–2.96 Å
   S: 1 Si at 2.15 Å, 4 La at 3.00–3.26 Å
   S: 1 Si at 2.12 Å, 3 La at 2.95–3.13 Å
   S: 1 Si at 2.10 Å, 3 La at 2.91–2.96 Å